## Crystal structures (computed, from a machine-learned potential, ±0.05 eV/atom)

Mn20Si12C
Space group P2/m (No. 10), 33 atoms in the conventional cell
Cell: a = 4.831 Å, b = 11.997 Å, c = 6.929 Å, β = 90.00 °
Mn ×2 at 0.0000 0.6690 0.0000; neighbours 8 Mn at 2.42–2.96 Å, 6 Si at 2.44–2.45 Å
Mn ×2 at 0.0000 0.1646 0.5000; neighbours 8 Mn at 2.42–2.96 Å, 6 Si at 2.45–2.47 Å
Mn ×2 at 0.5000 0.8318 0.5000; neighbours 6 Si at 2.40–2.41 Å, 8 Mn at 2.42–2.99 Å
Mn ×2 at 0.5000 0.3353 0.0000; neighbours 6 Si at 2.41–2.43 Å, 8 Mn at 2.42–2.99 Å
Mn ×2 at 0.7487 0.5000 0.7415; neighbours 5 Si at 2.43–2.66 Å, 10 Mn at 2.89–2.96 Å
Mn ×2 at 0.7584 0.0000 0.2379; neighbours 1 C at 2.02 Å, 5 Si at 2.43–2.71 Å, 10 Mn at 2.86–2.99 Å
Mn ×4 at 0.7527 0.6202 0.3804; neighbours 5 Si at 2.42–2.67 Å, 10 Mn at 2.88–2.96 Å
Mn ×4 at 0.7578 0.1192 0.8803; neighbours 1 C at 2.03 Å, 5 Si at 2.44–2.70 Å, 10 Mn at 2.86–2.99 Å
Si ×2 at 0.7522 0.5000 0.0997; neighbours 9 Mn at 2.42–2.66 Å
Si ×2 at 0.7329 0.0000 0.5957; neighbours 9 Mn at 2.40–2.71 Å, 1 Si at 2.61 Å
Si ×4 at 0.7359 0.7984 0.2014; neighbours 9 Mn at 2.40–2.70 Å
Si ×4 at 0.7465 0.2990 0.7010; neighbours 9 Mn at 2.41–2.67 Å
C ×1 at 0.0000 0.0000 0.0000; neighbours 6 Mn at 2.02 Å
Volume 401.6 Å³ per formula unit, formation energy −0.320 eV/atom

Sm2Mn17C2
Space group C2/m (No. 12), 42 atoms in the conventional cell
Cell: a = 9.757 Å, b = 8.765 Å, c = 6.566 Å, β = 98.70 °
Sm ×4 at 0.3477 0.0000 0.6550; neighbours 2 C at 2.54 Å, 19 Mn at 3.05–3.42 Å, 1 Sm at 3.85 Å
Mn ×4 at 0.0951 0.0000 0.9038; neighbours 13 Mn at 2.40–2.75 Å, 1 Sm at 3.16 Å
Mn ×4 at 0.5000 0.2265 0.0000; neighbours 10 Mn at 2.45–2.69 Å, 2 Sm at 3.20 Å
Mn ×8 at 0.1430 0.1393 0.2825; neighbours 1 C at 1.90 Å, 10 Mn at 2.44–2.75 Å, 2 Sm at 3.16–3.19 Å
Mn ×8 at 0.4004 0.7402 0.3418; neighbours 1 C at 1.92 Å, 9 Mn at 2.48–2.71 Å, 3 Sm at 3.16–3.35 Å
Mn ×4 at 0.6492 0.0000 0.8650; neighbours 10 Mn at 2.51–3.63 Å, 3 Sm at 3.05–3.42 Å
Mn ×2 at 0.0000 0.0000 0.5000; neighbours 10 Mn at 2.47–2.67 Å, 2 Sm at 3.39 Å
Mn ×4 at 0.7500 0.2500 0.0000; neighbours 10 Mn at 2.45–2.68 Å, 2 Sm at 3.39 Å
C ×4 at 0.2500 0.2500 0.5000; neighbours 4 Mn at 1.90–1.92 Å, 2 Sm at 2.54 Å
Volume 277.5 Å³ per formula unit, formation energy −0.071 eV/atom

Tb10Mn13C18
Space group I-43m (No. 217), 82 atoms in the conventional cell
Cell: a = 10.093 Å
Tb ×12 at 0.0000 0.5000 0.2500; neighbours 8 C at 2.47–2.62 Å, 8 Mn at 3.11–4.19 Å, 8 Tb at 3.57–3.65 Å
Tb ×8 at 0.2940 0.2940 0.7060; neighbours 6 C at 2.58–2.63 Å, 10 Mn at 3.11–3.60 Å, 6 Tb at 3.65 Å
Mn ×2 at 0.5000 0.5000 0.5000; neighbours 12 Mn at 2.82 Å, 4 Tb at 3.60 Å
Mn ×24 at 0.7568 0.5775 0.4225; neighbours 3 C at 1.87–2.08 Å, 4 Mn at 2.21–2.82 Å, 7 Tb at 3.11–4.19 Å
C ×24 at 0.0381 0.2588 0.7412; neighbours 2 Mn at 1.87 Å, 4 Tb at 2.47–2.63 Å
C ×12 at 0.4317 0.0000 0.0000; neighbours 1 C at 1.38 Å, 2 Mn at 2.08 Å, 4 Tb at 2.62 Å
Volume 514.1 Å³ per formula unit, formation energy −0.343 eV/atom